Lowest-energy products of mixtures of solids, 0 K (computed)

RuF4 + CaF2: no products of lower energy found
GdCl3 + Nb: no products of lower energy found

4 ScBr3 + Th = 4 ScBr2 + ThBr4   -0.26 ± 0.3 eV
BaI2 + LiI: no products of lower energy found
InF3 + CF4: no products of lower energy found
PtF4 + ReF7: no products of lower energy found
3 ScCl3 + 6 CsCl = Cs3Sc2Cl9 + Cs3ScCl6   -2.51 ± 0.17 eV
Li2O + MoO2 = Li2MoO3   -1.02 ± 0.1 eV
TaCl5 + Pt: no products of lower energy found
2 PdO + Re = 2 Pd + ReO2   -2.29 ± 0.1 eV
3 MnF4 + 2 Rh = 3 MnF2 + 2 RhF3   -5.57 ± 0.3 eV
Tm2Te3 + Pr2Te3: no products of lower energy found

7 Y2Te3 + 14 Lu → Lu11Te4 + 3 LuTe + 14 YTe   -3.49 ± 1.5 eV
2 EuCl3 + Mn → 2 EuCl2 + MnCl2   -2.99 ± 0.18 eV
WF6 + Au: no products of lower energy found

5 RuBr3 + 3 Pa → 5 Ru + 3 PaBr5
Formation energies (eV): RuBr3 -1.433; Pa 0.000; Ru 0.000; PaBr5 -9.281.
ΔE = 5×(0.000) + 3×(-9.281) − 5×(-1.433) − 3×(0.000) ≈ -20.68 ± 0.5 eV

NiS + Ga2S3 → NiGa2S4
Formation energies (eV): NiS -0.95; Ga2S3 -4.34; NiGa2S4 -5.42.
ΔE = 1×(-5.42) − 1×(-0.95) − 1×(-4.34) = -0.13 ± 0.16 eV

IrCl3 + Ac → Ir + AcCl3
Formation energies (eV): IrCl3 -2.66; Ac 0.00; Ir 0.00; AcCl3 -11.49.
ΔE = 1×(0.00) + 1×(-11.49) − 1×(-2.66) − 1×(0.00) = -8.83 ± 0.1 eV